# Relaxed crystal structure (computed, ±0.05 eV per atom)

LaNi3In2
Space group P-62m (No. 189), 18 atoms in the conventional cell
Cell: a = 9.318 Å, c = 4.284 Å
La ×2 at 0.3333 0.6667 0.5000; neighbours 9 Ni at 3.28 Å, 9 In at 3.43 Å, 2 La at 4.28 Å
La ×1 at 0.0000 0.0000 0.0000; neighbours 12 Ni at 2.89–3.52 Å, 6 In at 3.32 Å, 2 La at 4.28 Å
In ×3 at 0.4980 0.0000 0.0000; neighbours 6 Ni at 2.53–2.83 Å, 2 In at 3.03 Å, 4 La at 3.44 Å
In ×3 at 0.7278 0.0000 0.5000; neighbours 6 Ni at 2.61–2.67 Å, 2 In at 3.03 Å, 4 La at 3.32–3.43 Å
Ni ×6 at 0.1732 0.3583 0.0000; neighbours 4 In at 2.53–2.66 Å, 4 Ni at 2.57–2.99 Å, 3 La at 2.89–3.28 Å
Ni ×3 at 0.2993 0.0000 0.5000; neighbours 4 Ni at 2.57 Å, 4 In at 2.67–2.83 Å, 4 La at 3.28–3.52 Å
Volume 107.4 Å³ per formula unit, formation energy -2.46 eV per formula unit
Same arrangement of atoms: LuNi3Ga2, SmNi3Ga2, HoNi3Ga2, ErNi3Ga2